Crystal structure (calculated, from a machine-learned potential, ±0.03 eV per atom)

### AgCrZrS4
Space group P2 (No. 3), 14 atoms in the conventional cell
Cell: a = 6.137 Å, b = 7.107 Å, c = 6.458 Å, β = 94.03 °
Zr ×1 at 0.5000 0.2281 0.5000; neighbours 6 S at 2.49–2.58 Å
Zr ×1 at 0.0000 0.5082 0.5000; neighbours 6 S at 2.52–2.59 Å
Cr ×1 at 0.5000 0.7398 0.5000; neighbours 6 S at 2.42–2.43 Å
Cr ×1 at 0.0000 0.9959 0.5000; neighbours 6 S at 2.43–2.45 Å
Ag ×1 at 0.0000 0.0151 0.0000; neighbours 6 S at 2.58–2.90 Å
Ag ×1 at 0.0000 0.5654 0.0000; neighbours 6 S at 2.64–3.16 Å
S ×2 at 0.6895 0.9763 0.7130; neighbours 2 Cr at 2.42 Å, 1 Zr at 2.49 Å, 1 Ag at 2.58 Å
S ×2 at 0.6725 0.4986 0.7229; neighbours 1 Cr at 2.43 Å, 2 Zr at 2.55–2.58 Å, 1 Ag at 2.64 Å
S ×2 at 0.1953 0.7598 0.7164; neighbours 2 Cr at 2.42–2.44 Å, 1 Zr at 2.52 Å, 2 Ag at 2.65–2.90 Å
S ×2 at 0.1752 0.2391 0.7245; neighbours 1 Cr at 2.45 Å, 2 Zr at 2.55–2.59 Å, 2 Ag at 2.67–3.16 Å
Volume 140.5 Å³ per formula unit, formation energy -7.69 eV per formula unit